# Crystal structures (computed, ±6 kJ/mol per atom)

UHf4Si4
Space group P4_1 (No. 76), 36 atoms in the conventional cell
Cell: a = 7.121 Å, c = 12.978 Å
Hf ×4 at 0.6494 0.0038 0.3731
Hf ×4 at 0.5036 0.8509 0.1264
Hf ×4 at 0.6739 0.8257 0.7513
Hf ×4 at 0.6541 0.5006 0.2834
U ×4 at 0.9976 0.8461 0.2158
Si ×4 at 0.8499 0.7009 0.4285
Si ×4 at 0.7896 0.6331 0.0720
Si ×4 at 0.7897 0.9485 0.5632
Si ×4 at 0.5448 0.6953 0.9361
Volume 164.5 Å³ per formula unit, formation energy -698 kJ/mol

---

Na3AlNb3Si3P3O24
Space group P1 (No. 1), 111 atoms in the conventional cell
Cell: a = 8.656 Å, b = 8.673 Å, c = 21.910 Å, α = 89.78 °, β = 89.87 °, γ = 60.17 °
Na: neighbours 6 to 9 O at 2.27–3.05 Å
Nb: neighbours 6 O at 1.85–2.09 Å
Al: neighbours 6 O at 1.79–2.13 Å
Si: neighbours 4 O at 1.55–1.67 Å
P: neighbours 4 O at 1.49–1.56 Å
O: neighbours 0 to 1 P at 1.49–1.56 Å, 0 to 1 Al at 1.79–2.13 Å, 0 to 3 Na at 2.27–3.05 Å, 0 to 1 Si at 1.55–1.67 Å, 0 to 1 Nb at 1.85–2.09 Å
Volume 475.6 Å³ per formula unit, formation energy -10118 kJ/mol

---

Ta6Cr3Ni3C2
Space group Imm2 (No. 44), 56 atoms in the conventional cell
Cell: a = 8.023 Å, b = 8.067 Å, c = 11.411 Å
Ta ×2 at 0.0000 0.0000 0.0704
Ta ×2 at 0.0000 0.0000 0.6804
Ta ×8 at 0.6948 0.3063 0.3741
Ta ×2 at 0.5000 0.0000 0.4331
Ta ×2 at 0.5000 0.0000 0.8155
Ta ×8 at 0.3091 0.1921 0.6245
Cr ×4 at 0.0000 0.7480 0.5022
Cr ×4 at 0.2513 0.0000 0.2483
Cr ×4 at 0.0000 0.1564 0.2994
Ni ×4 at 0.8417 0.0000 0.4569
Ni ×4 at 0.5000 0.8405 0.2047
Ni ×4 at 0.6593 0.0000 0.0442
C ×4 at 0.5000 0.2506 0.4983
C ×4 at 0.2487 0.0000 0.7490
Volume 184.6 Å³ per formula unit, formation energy -513 kJ/mol

---

Cs2TlSbF6
Space group Fm-3m (No. 225), 40 atoms in the conventional cell
Cell: a = 9.610 Å
Cs ×8 at 0.7500 0.7500 0.2500
Tl ×4 at 0.0000 0.0000 0.0000
Sb ×4 at 0.0000 0.5000 0.0000
F ×24 at 0.7264 0.0000 0.0000
Volume 221.9 Å³ per formula unit, formation energy -2388 kJ/mol
Same arrangement of atoms: Cs2CuGaCl6, Sr2MnWO6, Cs2RbInI6, Cs2LiNdBr6